Crystal structure (computed, machine-learned potential, ±0.03 eV/atom)

Cs2LiPdF6
Space group I4/mmm (No. 139), 20 atoms in the conventional cell
Cell: a = 6.273 Å, c = 8.170 Å
Cs ×4 at 0.5000 0.0000 0.2500
Li ×2 at 0.0000 0.0000 0.5000
Pd ×2 at 0.0000 0.0000 0.0000
F ×8 at 0.2196 0.2196 0.0000
F ×4 at 0.5000 0.5000 0.7709
Volume 160.8 Å³ per formula unit, formation energy -2.414 eV/atom
Same arrangement of atoms: Cs2CuNbF6